Reaction energies between solids at 0 K (calculated, from a machine-learned potential)

Na3N + 3 KF = 3 NaF + K3N   82 ± 30 kJ/mol
3 ZnBr2 + La2S3 = 3 ZnS + 2 LaBr3   -213 ± 30 kJ/mol
2 K3N + 3 CaS = 3 K2S + Ca3N2   -442 ± 50 kJ/mol


2 Na3N + Ga2O3 ⟶ 3 Na2O + 2 GaN
Formation energies (kcal/mol): Na3N 18.9; Ga2O3 -262.6; Na2O -98.9; GaN -31.5.
ΔE = 3×(-98.9) + 2×(-31.5) − 2×(18.9) − 1×(-262.6) ≈ -135 ± 10 kcal/mol

2 Li3N + Nd2S3 ⟶ 3 Li2S + 2 NdN
Formation energies (kcal/mol): Li3N -40.1; Nd2S3 -279.2; Li2S -106.9; NdN -72.8.
ΔE = 3×(-106.9) + 2×(-72.8) − 2×(-40.1) − 1×(-279.2) ≈ -107 ± 10 kcal/mol


Polymorphs of NaNO3 (±0.8 kcal/mol)

a) R-3c, 60.2 Å³ per formula unit, energy above the lowest 0.0 kcal/mol
   Na: 6 O at 2.37 Å
   N: 3 O at 1.25 Å
   O: 1 N at 1.25 Å, 2 Na at 2.37 Å

b) R32, 62.4 Å³ per formula unit, energy above the lowest 2.0 kcal/mol
   Na: 6 O at 2.39 Å
   N: 3 O at 1.25 Å
   O: 1 N at 1.25 Å, 2 Na at 2.39 Å